Relaxed crystal structures (calculated, ±0.7 kcal/mol per atom)

### Ba2Cu3PrO6
Space group C2 (No. 5), 24 atoms in the conventional cell
Cell: a = 5.411 Å, b = 5.412 Å, c = 14.922 Å, β = 99.93 °
Ba ×4 at 0.5645 0.9364 0.6362; neighbours 8 O at 2.77–2.79 Å
Pr ×2 at 0.5000 0.6940 0.0000; neighbours 4 O at 2.21 Å
Cu ×4 at 0.6458 0.4375 0.8009; neighbours 2 O at 1.77–1.82 Å
Cu ×2 at 0.0000 0.9364 0.5000; neighbours 4 O at 1.91 Å
O ×4 at 0.5849 0.4360 0.6804; neighbours 1 Cu at 1.77 Å, 4 Ba at 2.78 Å
O ×4 at 0.7496 0.6864 0.5000; neighbours 2 Cu at 1.91 Å, 4 Ba at 2.77 Å
O ×4 at 0.7098 0.4399 0.9244; neighbours 1 Cu at 1.82 Å, 2 Pr at 2.21 Å
Volume 215.2 Å³ per formula unit, formation energy -546 kcal/mol

### BaCu2PrO5
Space group Pmm2 (No. 25), 27 atoms in the conventional cell
Cell: a = 3.867 Å, b = 7.745 Å, c = 11.527 Å
Ba ×1 at 0.5000 0.5000 0.8180; neighbours 10 O at 2.67–2.94 Å
Ba ×1 at 0.5000 0.0000 0.8268; neighbours 12 O at 2.82–3.01 Å
Ba ×1 at 0.5000 0.5000 0.1854; neighbours 10 O at 2.75–2.87 Å
Pr ×1 at 0.5000 0.5000 0.4991; neighbours 8 O at 2.42–2.46 Å
Pr ×1 at 0.5000 0.0000 0.4974; neighbours 8 O at 2.43–2.45 Å
Pr ×1 at 0.5000 0.0000 0.1490; neighbours 12 O at 2.52–3.19 Å
Cu ×2 at 0.0000 0.2494 0.6502; neighbours 5 O at 1.95–2.21 Å
Cu ×2 at 0.0000 0.2473 0.3484; neighbours 5 O at 1.93–2.12 Å
Cu ×2 at 0.0000 0.2507 0.0018; neighbours 5 O at 1.85–1.94 Å
O ×2 at 0.0000 0.2642 0.8418; neighbours 2 Cu at 1.85–2.21 Å, 4 Ba at 2.67–2.82 Å
O ×2 at 0.0000 0.2317 0.1644; neighbours 2 Cu at 1.88–2.12 Å, 2 Pr at 2.64 Å, 2 Ba at 2.85 Å
O ×1 at 0.0000 0.5000 0.6259; neighbours 2 Cu at 1.96 Å, 2 Pr at 2.42 Å, 2 Ba at 2.94 Å
O ×1 at 0.0000 0.0000 0.6285; neighbours 2 Cu at 1.95 Å, 2 Pr at 2.45 Å, 2 Ba at 2.99 Å
O ×2 at 0.5000 0.2499 0.6265; neighbours 2 Cu at 1.95 Å, 2 Pr at 2.43 Å, 2 Ba at 2.94–3.01 Å
O ×1 at 0.0000 0.5000 0.3667; neighbours 2 Cu at 1.97 Å, 2 Pr at 2.46 Å, 2 Ba at 2.85 Å
O ×1 at 0.0000 0.0000 0.3686; neighbours 2 Cu at 1.93 Å, 4 Pr at 2.44–3.19 Å
O ×2 at 0.5000 0.2486 0.3687; neighbours 2 Cu at 1.95 Å, 3 Pr at 2.43–3.18 Å, 1 Ba at 2.87 Å
O ×2 at 0.5000 0.2578 0.0113; neighbours 2 Cu at 1.94 Å, 1 Pr at 2.55 Å, 3 Ba at 2.75–2.92 Å
O ×1 at 0.0000 0.0000 0.0084; neighbours 2 Cu at 1.94 Å, 2 Pr at 2.52 Å, 2 Ba at 2.85 Å
Volume 115.1 Å³ per formula unit, formation energy -432 kcal/mol

### BaSrCu3PrO7
Space group Pmm2 (No. 25), 13 atoms in the conventional cell
Cell: a = 3.787 Å, b = 3.882 Å, c = 11.561 Å
Ba ×1 at 0.0000 0.0000 0.1786; neighbours 10 O at 2.72–2.98 Å
Sr ×1 at 0.0000 0.0000 0.8182; neighbours 10 O at 2.72–2.89 Å
Pr ×1 at 0.0000 0.0000 0.5031; neighbours 8 O at 2.42–2.45 Å
Cu ×1 at 0.5000 0.5000 0.3500; neighbours 5 O at 1.91–2.24 Å
Cu ×1 at 0.5000 0.5000 0.6553; neighbours 5 O at 1.91–2.11 Å
Cu ×1 at 0.5000 0.5000 0.9961; neighbours 4 O at 1.83–1.94 Å
O ×1 at 0.5000 0.5000 0.1559; neighbours 2 Cu at 1.85–2.24 Å, 4 Ba at 2.72 Å
O ×1 at 0.5000 0.5000 0.8378; neighbours 2 Cu at 1.83–2.11 Å, 4 Sr at 2.72 Å
O ×1 at 0.5000 0.0000 0.3731; neighbours 2 Cu at 1.96 Å, 2 Pr at 2.42 Å, 2 Ba at 2.94 Å
O ×1 at 0.0000 0.5000 0.3745; neighbours 2 Cu at 1.91 Å, 2 Pr at 2.45 Å, 2 Ba at 2.98 Å
O ×1 at 0.5000 0.0000 0.6350; neighbours 2 Cu at 1.96 Å, 2 Pr at 2.43 Å, 2 Sr at 2.84 Å
O ×1 at 0.0000 0.5000 0.6325; neighbours 2 Cu at 1.91 Å, 2 Pr at 2.45 Å, 2 Sr at 2.89 Å
O ×1 at 0.5000 0.0000 0.9900; neighbours 2 Cu at 1.94 Å, 2 Sr at 2.74 Å, 2 Ba at 2.89 Å
Volume 170.0 Å³ per formula unit, formation energy -623 kcal/mol

### Ba8Cu12PrY3O28
Space group Pmmm (No. 47), 52 atoms in the conventional cell
Cell: a = 3.812 Å, b = 3.868 Å, c = 46.535 Å
Ba ×2 at 0.5000 0.5000 0.1704; neighbours 10 O at 2.73–2.97 Å
Ba ×2 at 0.5000 0.5000 0.9212; neighbours 10 O at 2.73–2.97 Å
Ba ×2 at 0.5000 0.5000 0.6720; neighbours 10 O at 2.73–2.97 Å
Ba ×2 at 0.5000 0.5000 0.4193; neighbours 10 O at 2.73–2.98 Å
Pr ×1 at 0.5000 0.5000 0.5000; neighbours 8 O at 2.42–2.44 Å
Y ×2 at 0.5000 0.5000 0.2493; neighbours 8 O at 2.37–2.40 Å
Y ×1 at 0.5000 0.5000 0.0000; neighbours 8 O at 2.38–2.40 Å
Cu ×2 at 0.0000 0.0000 0.3739; neighbours 4 O at 1.84–1.93 Å
Cu ×2 at 0.0000 0.0000 0.1246; neighbours 4 O at 1.84–1.93 Å
Cu ×2 at 0.0000 0.0000 0.2133; neighbours 5 O at 1.92–2.28 Å
Cu ×2 at 0.0000 0.0000 0.9640; neighbours 5 O at 1.92–2.28 Å
Cu ×2 at 0.0000 0.0000 0.7148; neighbours 5 O at 1.92–2.29 Å
Cu ×2 at 0.0000 0.0000 0.4619; neighbours 5 O at 1.93–2.24 Å
O ×2 at 0.5000 0.0000 0.2189; neighbours 2 Cu at 1.92 Å, 2 Y at 2.39 Å, 2 Ba at 2.97 Å
O ×2 at 0.5000 0.0000 0.9696; neighbours 2 Cu at 1.92 Å, 2 Y at 2.40 Å, 2 Ba at 2.97 Å
O ×2 at 0.5000 0.0000 0.7204; neighbours 2 Cu at 1.92 Å, 2 Y at 2.40 Å, 2 Ba at 2.97 Å
O ×2 at 0.5000 0.0000 0.4679; neighbours 2 Cu at 1.93 Å, 2 Pr at 2.44 Å, 2 Ba at 2.98 Å
O ×2 at 0.0000 0.0000 0.1643; neighbours 2 Cu at 1.84–2.28 Å, 4 Ba at 2.73 Å
O ×2 at 0.0000 0.0000 0.9150; neighbours 2 Cu at 1.84–2.28 Å, 4 Ba at 2.73 Å
O ×2 at 0.0000 0.0000 0.6656; neighbours 2 Cu at 1.84–2.29 Å, 4 Ba at 2.73 Å
O ×2 at 0.0000 0.0000 0.4137; neighbours 2 Cu at 1.85–2.24 Å, 4 Ba at 2.73 Å
O ×2 at 0.0000 0.5000 0.3740; neighbours 2 Cu at 1.93 Å, 4 Ba at 2.84–2.87 Å
O ×2 at 0.0000 0.5000 0.1247; neighbours 2 Cu at 1.93 Å, 4 Ba at 2.86 Å
O ×2 at 0.0000 0.5000 0.2189; neighbours 2 Cu at 1.95 Å, 2 Y at 2.37 Å, 2 Ba at 2.95 Å
O ×2 at 0.0000 0.5000 0.9696; neighbours 2 Cu at 1.95 Å, 2 Y at 2.38 Å, 2 Ba at 2.95 Å
O ×2 at 0.0000 0.5000 0.7203; neighbours 2 Cu at 1.95 Å, 2 Y at 2.38 Å, 2 Ba at 2.95 Å
O ×2 at 0.0000 0.5000 0.4678; neighbours 2 Cu at 1.95 Å, 2 Pr at 2.42 Å, 2 Ba at 2.96 Å
Volume 686.3 Å³ per formula unit, formation energy -2520 kcal/mol

### Ba4Cu8PrYO16
Space group P2/m (No. 10), 30 atoms in the conventional cell
Cell: a = 7.730 Å, b = 3.851 Å, c = 13.704 Å, β = 98.11 °
Ba ×2 at 0.5676 0.5000 0.7702; neighbours 10 O at 2.74–2.96 Å
Ba ×2 at 0.0679 0.5000 0.7717; neighbours 10 O at 2.74–2.98 Å
Pr ×1 at 0.0000 0.5000 0.5000; neighbours 8 O at 2.44–2.46 Å
Y ×1 at 0.5000 0.5000 0.5000; neighbours 8 O at 2.39 Å
Cu ×2 at 0.8563 0.0000 0.9262; neighbours 4 O at 1.83–1.94 Å
Cu ×2 at 0.3568 0.0000 0.9261; neighbours 4 O at 1.83–1.94 Å
Cu ×2 at 0.7791 0.0000 0.6253; neighbours 5 O at 1.94–2.25 Å
Cu ×2 at 0.2836 0.0000 0.6253; neighbours 5 O at 1.94–2.25 Å
O ×2 at 0.7712 0.5000 0.6075; neighbours 2 Cu at 1.94 Å, 1 Y at 2.39 Å, 1 Pr at 2.46 Å, 2 Ba at 2.91–2.98 Å
O ×2 at 0.2826 0.5000 0.6075; neighbours 2 Cu at 1.94 Å, 1 Y at 2.39 Å, 1 Pr at 2.46 Å, 2 Ba at 2.91–2.98 Å
O ×2 at 0.8226 0.0000 0.7915; neighbours 2 Cu at 1.83–2.25 Å, 4 Ba at 2.74 Å
O ×2 at 0.3232 0.0000 0.7914; neighbours 2 Cu at 1.83–2.25 Å, 4 Ba at 2.74 Å
O ×2 at 0.6089 0.0000 0.9360; neighbours 3 Cu at 1.87–1.94 Å, 2 Ba at 2.96 Å
O ×2 at 0.1090 0.0000 0.9359; neighbours 3 Cu at 1.87–1.94 Å, 2 Ba at 2.94 Å
O ×2 at 0.5261 0.0000 0.6042; neighbours 2 Cu at 1.94 Å, 2 Y at 2.39 Å, 2 Ba at 2.96 Å
O ×2 at 0.0276 0.0000 0.6104; neighbours 2 Cu at 1.96 Å, 2 Pr at 2.44 Å, 2 Ba at 2.91 Å
Volume 403.8 Å³ per formula unit, formation energy -1338 kcal/mol

### Ba6Cu12Pr2YO24
Space group Cmmm (No. 65), 90 atoms in the conventional cell
Cell: a = 3.870 Å, b = 81.461 Å, c = 3.857 Å
Ba ×4 at 0.5000 0.0445 0.0000; neighbours 10 O at 2.75–2.96 Å
Ba ×4 at 0.0000 0.2120 0.0000; neighbours 10 O at 2.74–2.94 Å
Ba ×4 at 0.5000 0.3793 0.0000; neighbours 10 O at 2.74–2.94 Å
Pr ×4 at 0.0000 0.1664 0.0000; neighbours 8 O at 2.44 Å
Y ×2 at 0.0000 0.5000 0.0000; neighbours 8 O at 2.39 Å
Cu ×4 at 0.0000 0.0705 0.5000; neighbours 4 O at 1.82–1.94 Å
Cu ×4 at 0.5000 0.2377 0.5000; neighbours 4 O at 1.83–1.94 Å
Cu ×4 at 0.0000 0.4049 0.5000; neighbours 4 O at 1.83–1.94 Å
Cu ×4 at 0.0000 0.0203 0.5000; neighbours 5 O at 1.94–2.27 Å
Cu ×4 at 0.5000 0.1878 0.5000; neighbours 5 O at 1.94–2.23 Å
Cu ×4 at 0.0000 0.3551 0.5000; neighbours 5 O at 1.94–2.23 Å
O ×4 at 0.0000 0.0481 0.5000; neighbours 2 Cu at 1.82–2.27 Å, 4 Ba at 2.75 Å
O ×4 at 0.5000 0.2153 0.5000; neighbours 2 Cu at 1.83–2.23 Å, 4 Ba at 2.74 Å
O ×4 at 0.0000 0.3825 0.5000; neighbours 2 Cu at 1.83–2.23 Å, 4 Ba at 2.74 Å
O ×4 at 0.0000 0.0174 0.0000; neighbours 2 Cu at 1.94 Å, 2 Y at 2.40 Å, 2 Ba at 2.94 Å
O ×4 at 0.5000 0.1849 0.0000; neighbours 2 Cu at 1.94 Å, 2 Pr at 2.45 Å, 2 Ba at 2.94 Å
O ×4 at 0.0000 0.3521 0.0000; neighbours 2 Cu at 1.94 Å, 2 Pr at 2.45 Å, 2 Ba at 2.94 Å
O ×4 at 0.5000 0.0721 0.5000; neighbours 3 Cu at 1.87–1.94 Å, 2 Ba at 2.96 Å
O ×4 at 0.0000 0.2393 0.5000; neighbours 3 Cu at 1.87–1.94 Å, 2 Ba at 2.94 Å
O ×4 at 0.5000 0.4065 0.5000; neighbours 3 Cu at 1.87–1.94 Å, 2 Ba at 2.94 Å
O ×4 at 0.5000 0.0173 0.5000; neighbours 2 Cu at 1.95 Å, 2 Y at 2.39 Å, 2 Ba at 2.94 Å
O ×4 at 0.0000 0.1848 0.5000; neighbours 2 Cu at 1.95 Å, 2 Pr at 2.44 Å, 2 Ba at 2.94 Å
O ×4 at 0.5000 0.3520 0.5000; neighbours 2 Cu at 1.95 Å, 2 Pr at 2.44 Å, 2 Ba at 2.94 Å
Volume 607.9 Å³ per formula unit, formation energy -2002 kcal/mol

### Ba10Cu15Pr2Y3O35
Space group Pmmm (No. 47), 65 atoms in the conventional cell
Cell: a = 3.818 Å, b = 3.874 Å, c = 58.221 Å
Ba ×2 at 0.0000 0.5000 0.6362; neighbours 10 O at 2.73–2.97 Å
Ba ×2 at 0.0000 0.5000 0.4370; neighbours 10 O at 2.73–2.97 Å
Ba ×2 at 0.0000 0.5000 0.2380; neighbours 10 O at 2.74–2.97 Å
Ba ×2 at 0.0000 0.5000 0.0363; neighbours 10 O at 2.73–2.97 Å
Ba ×2 at 0.0000 0.5000 0.8349; neighbours 10 O at 2.73–2.97 Å
Pr ×2 at 0.0000 0.5000 0.1007; neighbours 8 O at 2.42–2.45 Å
Y ×2 at 0.0000 0.5000 0.6991; neighbours 8 O at 2.38–2.40 Å
Y ×1 at 0.0000 0.5000 0.5000; neighbours 8 O at 2.38–2.40 Å
Cu ×2 at 0.5000 0.0000 0.6703; neighbours 5 O at 1.93–2.28 Å
Cu ×2 at 0.5000 0.0000 0.4712; neighbours 5 O at 1.93–2.28 Å
Cu ×2 at 0.5000 0.0000 0.2722; neighbours 5 O at 1.93–2.28 Å
Cu ×2 at 0.5000 0.0000 0.0703; neighbours 5 O at 1.93–2.25 Å
Cu ×2 at 0.5000 0.0000 0.8689; neighbours 5 O at 1.93–2.24 Å
Cu ×2 at 0.5000 0.0000 0.7987; neighbours 4 O at 1.84–1.94 Å
Cu ×2 at 0.5000 0.0000 0.5996; neighbours 4 O at 1.84–1.94 Å
Cu ×1 at 0.5000 0.0000 0.0000; neighbours 4 O at 1.85–1.94 Å
O ×2 at 0.5000 0.0000 0.6312; neighbours 2 Cu at 1.84–2.28 Å, 4 Ba at 2.73 Å
O ×2 at 0.5000 0.0000 0.4321; neighbours 2 Cu at 1.84–2.28 Å, 4 Ba at 2.73 Å
O ×2 at 0.5000 0.0000 0.2330; neighbours 2 Cu at 1.84–2.28 Å, 4 Ba at 2.74 Å
O ×2 at 0.5000 0.0000 0.0318; neighbours 2 Cu at 1.85–2.25 Å, 4 Ba at 2.73 Å
O ×2 at 0.5000 0.0000 0.8304; neighbours 2 Cu at 1.85–2.24 Å, 4 Ba at 2.73 Å
O ×2 at 0.5000 0.5000 0.6748; neighbours 2 Cu at 1.95 Å, 2 Y at 2.38 Å, 2 Ba at 2.95 Å
O ×2 at 0.5000 0.5000 0.4757; neighbours 2 Cu at 1.95 Å, 2 Y at 2.38 Å, 2 Ba at 2.95 Å
O ×2 at 0.5000 0.5000 0.2766; neighbours 2 Cu at 1.95 Å, 2 Y at 2.38 Å, 2 Ba at 2.95 Å
O ×2 at 0.5000 0.5000 0.0750; neighbours 2 Cu at 1.96 Å, 2 Pr at 2.43 Å, 2 Ba at 2.95 Å
O ×2 at 0.5000 0.5000 0.8736; neighbours 2 Cu at 1.96 Å, 2 Pr at 2.42 Å, 2 Ba at 2.96 Å
O ×2 at 0.5000 0.5000 0.5996; neighbours 2 Cu at 1.94 Å, 4 Ba at 2.86 Å
O ×2 at 0.5000 0.5000 0.2013; neighbours 2 Cu at 1.94 Å, 4 Ba at 2.84–2.87 Å
O ×1 at 0.5000 0.5000 0.0000; neighbours 2 Cu at 1.94 Å, 4 Ba at 2.85 Å
O ×2 at 0.0000 0.0000 0.6749; neighbours 2 Cu at 1.93 Å, 2 Y at 2.40 Å, 2 Ba at 2.97 Å
O ×2 at 0.0000 0.0000 0.4757; neighbours 2 Cu at 1.93 Å, 2 Y at 2.40 Å, 2 Ba at 2.97 Å
O ×2 at 0.0000 0.0000 0.2766; neighbours 2 Cu at 1.93 Å, 2 Y at 2.40 Å, 2 Ba at 2.97 Å
O ×2 at 0.0000 0.0000 0.0750; neighbours 2 Cu at 1.93 Å, 2 Pr at 2.45 Å, 2 Ba at 2.97 Å
O ×2 at 0.0000 0.0000 0.8737; neighbours 2 Cu at 1.93 Å, 2 Pr at 2.44 Å, 2 Ba at 2.97 Å
Volume 861.1 Å³ per formula unit, formation energy -3143 kcal/mol

### Ba10Cu15PrY4O35
Space group Pmmm (No. 47), 65 atoms in the conventional cell
Cell: a = 3.811 Å, b = 11.630 Å, c = 19.334 Å
Ba ×4 at 0.0000 0.6832 0.2008; neighbours 10 O at 2.72–2.98 Å
Ba ×2 at 0.0000 0.6814 0.0000; neighbours 10 O at 2.73–3.01 Å
Ba ×4 at 0.0000 0.6838 0.5997; neighbours 10 O at 2.73–2.97 Å
Pr ×1 at 0.0000 0.0000 0.0000; neighbours 8 O at 2.42–2.45 Å
Y ×2 at 0.0000 0.0000 0.2012; neighbours 8 O at 2.37–2.39 Å
Y ×2 at 0.0000 0.0000 0.5997; neighbours 8 O at 2.37–2.39 Å
Cu ×4 at 0.5000 0.8555 0.3006; neighbours 5 O at 1.92–2.29 Å
Cu ×4 at 0.5000 0.8524 0.1015; neighbours 5 O at 1.92–2.25 Å
Cu ×2 at 0.5000 0.8556 0.5000; neighbours 5 O at 1.92–2.29 Å
Cu ×2 at 0.5000 0.5000 0.3005; neighbours 4 O at 1.84–1.93 Å
Cu ×2 at 0.5000 0.5000 0.1005; neighbours 4 O at 1.85–1.94 Å
Cu ×1 at 0.5000 0.5000 0.5000; neighbours 4 O at 1.84–1.93 Å
O ×4 at 0.5000 0.6586 0.3005; neighbours 2 Cu at 1.84–2.29 Å, 4 Ba at 2.72 Å
O ×4 at 0.5000 0.6587 0.1004; neighbours 2 Cu at 1.85–2.25 Å, 4 Ba at 2.73 Å
O ×2 at 0.5000 0.6586 0.5000; neighbours 2 Cu at 1.84–2.29 Å, 4 Ba at 2.73 Å
O ×4 at 0.5000 0.8782 0.2011; neighbours 2 Cu at 1.94 Å, 2 Y at 2.37 Å, 2 Ba at 2.96 Å
O ×2 at 0.5000 0.8721 0.0000; neighbours 2 Cu at 1.97 Å, 2 Pr at 2.42 Å, 2 Ba at 2.92 Å
O ×4 at 0.5000 0.8781 0.5997; neighbours 2 Cu at 1.94 Å, 2 Y at 2.37 Å, 2 Ba at 2.96 Å
O ×2 at 0.5000 0.5000 0.2007; neighbours 2 Cu at 1.93 Å, 4 Ba at 2.86 Å
O ×1 at 0.5000 0.5000 0.0000; neighbours 2 Cu at 1.94 Å, 4 Ba at 2.84 Å
O ×2 at 0.5000 0.5000 0.5996; neighbours 2 Cu at 1.93 Å, 4 Ba at 2.86 Å
O ×4 at 0.0000 0.8783 0.3007; neighbours 2 Cu at 1.92 Å, 2 Y at 2.39 Å, 2 Ba at 2.97 Å
O ×4 at 0.0000 0.8758 0.1025; neighbours 2 Cu at 1.92 Å, 1 Y at 2.39 Å, 1 Pr at 2.45 Å, 2 Ba at 2.94–3.01 Å
O ×2 at 0.0000 0.8782 0.5000; neighbours 2 Cu at 1.92 Å, 2 Y at 2.39 Å, 2 Ba at 2.97 Å
Volume 856.9 Å³ per formula unit, formation energy -3152 kcal/mol

Ba2Co4Pr2O11 polymorphs (±12 kJ/mol)

1) Pmmm, 230.8 Å³ per formula unit, relative energy 0.6 kJ/mol
   Ba: 12 O at 2.75–3.05 Å
   Pr: 10 O at 2.51–2.67 Å
   Co: 5 to 6 O at 1.87–2.13 Å
   O: 2 Co at 1.87–2.13 Å, 0 to 4 Pr at 2.51–2.67 Å, 0 to 4 Ba at 2.75–3.05 Å
2) I4/mmm, 232.9 Å³ per formula unit, relative energy 0.0 kJ/mol
   Ba: 12 O at 2.79–2.94 Å
   Pr: 10 O at 2.52–2.78 Å
   Co: 5 to 6 O at 1.82–2.10 Å
   O: 2 Co at 1.82–2.10 Å, 0 to 4 Pr at 2.52–2.78 Å, 0 to 4 Ba at 2.79–2.94 Å